# Polymorphs of ErBiO3 (calculated, from a machine-learned potential, ±0.8 kcal/mol)

a) R3c, 79.2 Å³ per formula unit, relative energy 0.0 kcal/mol; a = 6.048 Å, c = 14.996 Å
   Er (0.667, 0.333, 0.609): 6 O at 2.20–2.32 Å
   Bi (0.000, 0.000, 0.485): 6 O at 2.18–2.72 Å
   O (0.566, 0.607, 0.554): 2 Bi at 2.18–2.72 Å, 2 Er at 2.20–2.32 Å
b) R-3, 75.3 Å³ per formula unit, relative energy 2.9 kcal/mol; a = 5.990 Å, c = 14.531 Å
   Er (0.000, 0.000, 0.861): 6 O at 2.21–2.32 Å
   Bi (0.000, 0.000, 0.642): 6 O at 2.21–2.55 Å
   O (0.953, 0.243, 0.254): 2 Bi at 2.21–2.55 Å, 2 Er at 2.21–2.32 Å


# Polymorphs of Er5Bi3 (±5 kJ/mol)

1) Pnma, 222.1 Å³ per formula unit, energy above the lowest 5.2 kJ/mol; a = 11.742 Å, b = 9.334 Å, c = 8.108 Å
   Er (0.064, 0.564, 0.813): 5 Bi at 3.03–3.52 Å, 10 Er at 3.27–4.51 Å
   Er (0.228, 0.750, 0.176): 6 Bi at 3.07–3.36 Å, 12 Er at 3.50–4.67 Å
   Er (0.005, 0.750, 0.482): 5 Bi at 3.08–3.17 Å, 10 Er at 3.27–4.68 Å
   Er (0.291, 0.750, 0.664): 5 Bi at 3.04–3.31 Å, 12 Er at 3.40–4.67 Å
   Bi (0.471, 0.750, 0.395): 8 Er at 3.03–3.36 Å
   Bi (0.325, 0.507, 0.938): 9 Er at 3.14–3.52 Å
2) Pnma, 221.5 Å³ per formula unit, energy above the lowest 0.0 kJ/mol; a = 8.063 Å, b = 9.344 Å, c = 11.763 Å
   Er (0.351, 0.250, 0.715): 5 Bi at 3.07–3.30 Å, 12 Er at 3.41–4.68 Å
   Er (0.693, 0.064, 0.560): 5 Bi at 3.05–3.44 Å, 10 Er at 3.28–4.63 Å
   Er (0.477, 0.750, 0.992): 5 Bi at 3.11–3.18 Å, 10 Er at 3.28–4.69 Å
   Er (0.314, 0.750, 0.719): 6 Bi at 3.06–3.35 Å, 12 Er at 3.47–4.68 Å
   Bi (0.405, 0.250, 0.456): 8 Er at 3.05–3.31 Å
   Bi (0.565, 0.497, 0.825): 9 Er at 3.15–3.44 Å


# Crystal structure (±0.03 eV per atom)

Sr2ErBiO6
Space group P2_1/c (No. 14), 20 atoms in the conventional cell
Cell: a = 5.848 Å, b = 5.954 Å, c = 10.155 Å, β = 125.02 °
Sr ×4; neighbours 8 O at 2.50–2.95 Å
Er ×2; neighbours 6 O at 2.21 Å
Bi ×2; neighbours 6 O at 2.08 Å
O ×4; neighbours 1 Bi at 2.08 Å, 1 Er at 2.22 Å, 2 Sr at 2.50–2.62 Å
O ×4; neighbours 1 Bi at 2.09 Å, 1 Er at 2.22 Å, 3 Sr at 2.53–2.94 Å
O ×4; neighbours 1 Bi at 2.08 Å, 1 Er at 2.21 Å, 3 Sr at 2.53–2.95 Å
Volume 144.8 Å³ per formula unit, formation energy -27.35 eV per formula unit


# Crystal structure (±5 kJ/mol per atom)

### Er12Co5Bi
Space group Immm (No. 71), 36 atoms in the conventional cell
Cell: a = 9.227 Å, b = 9.233 Å, c = 9.837 Å
Er ×8; neighbours 4 Co at 2.85–3.13 Å, 10 Er at 3.36–4.03 Å, 1 Bi at 3.55 Å
Er ×8; neighbours 3 Co at 2.65–2.83 Å, 10 Er at 3.34–3.69 Å, 1 Bi at 3.38 Å
Er ×8; neighbours 3 Co at 2.67–3.28 Å, 1 Bi at 3.32 Å, 10 Er at 3.34–4.25 Å
Co ×4; neighbours 2 Co at 2.38–3.42 Å, 8 Er at 2.67–3.13 Å
Co ×4; neighbours 1 Co at 2.22 Å, 8 Er at 2.65–3.28 Å
Co ×2; neighbours 8 Er at 2.79–3.10 Å, 2 Co at 3.42 Å
Bi ×2; neighbours 12 Er at 3.32–3.55 Å
Volume 419.0 Å³ per formula unit, formation energy -523 kJ/mol